## Crystal structure (computed, ±0.03 eV/atom)

### Na6La6Nb2Si5S7O48
Space group P1 (No. 1), 222 atoms in the conventional cell
Cell: a = 8.908 Å, b = 15.336 Å, c = 23.327 Å, α = 90.61 °, β = 90.14 °, γ = 90.72 °
Na: neighbours 5 to 8 O at 2.17–3.04 Å
La: neighbours 6 to 9 O at 2.23–3.36 Å
Nb: neighbours 6 O at 1.79–2.25 Å
Si: neighbours 4 O at 1.57–1.75 Å
S: neighbours 4 O at 1.43–1.54 Å
O: neighbours 0 to 1 Si at 1.57–1.75 Å, 0 to 2 La at 2.23–3.36 Å, 0 to 3 Na at 2.17–3.04 Å, 0 to 1 S at 1.43–1.54 Å, 0 to 1 Nb at 1.79–2.25 Å
Volume 1062.1 Å³ per formula unit, formation energy -2.590 eV/atom